# Crystal structures (computed, ±0.05 eV per atom)

### La2AuP2O
Space group C2/m (No. 12), 24 atoms in the conventional cell
Cell: a = 15.307 Å, b = 4.261 Å, c = 10.043 Å, β = 130.87 °
La ×4 at 0.8687 0.0000 0.1889
La ×4 at 0.8275 0.0000 0.7669
P ×4 at 0.9527 0.5000 0.0490
P ×4 at 0.3528 0.5000 0.4736
Au ×4 at 0.0887 0.5000 0.3769
O ×4 at 0.7216 0.0000 0.8690
Volume 123.8 Å³ per formula unit, formation energy -11.27 eV per formula unit

### LaAuPb
Space group P6_3mc (No. 186), 6 atoms in the conventional cell
Cell: a = 4.802 Å, c = 7.769 Å
La ×2 at 0.0000 0.0000 0.4900
Pb ×2 at 0.3333 0.6667 0.7114
Au ×2 at 0.3333 0.6667 0.2987
Volume 77.6 Å³ per formula unit, formation energy -2.42 eV per formula unit
Same arrangement of atoms: NdCdTl, EuCdSn, SmCuPb, PrAuPb

* * *

# Crystal structures (±0.05 eV/atom)

LaAu2Pb
Space group Fm-3m (No. 225), 16 atoms in the conventional cell
Cell: a = 7.198 Å
La ×4 at 0.0000 0.0000 0.0000
Pb ×4 at 0.5000 0.0000 0.0000
Au ×8 at 0.2500 0.2500 0.2500
Volume 93.2 Å³ per formula unit, formation energy -0.600 eV/atom
Same arrangement of atoms: EuAu2Ga, Li2YbGe, AcCdHg2

La2RuAu
Space group Fm-3m (No. 225), 16 atoms in the conventional cell
Cell: a = 7.281 Å
La ×8 at 0.7500 0.7500 0.2500
Ru ×4 at 0.5000 0.5000 0.0000
Au ×4 at 0.0000 0.5000 0.0000
Volume 96.5 Å³ per formula unit, formation energy -0.351 eV/atom

La3Au3Sb4
Space group I-43d (No. 220), 40 atoms in the conventional cell
Cell: a = 10.077 Å
La ×12 at 0.5000 0.2500 0.6250
Sb ×16 at 0.3347 0.3347 0.3347
Au ×12 at 0.5000 0.2500 0.1250
Volume 255.8 Å³ per formula unit, formation energy -1.043 eV/atom
Same arrangement of atoms: U3Ni3Sn4, Dy3Cu3Sb4, U3Au3Sn4, Ce3Pt3Sb4

La2AuSb3
Space group P-1 (No. 2), 6 atoms in the conventional cell
Cell: a = 3.314 Å, b = 4.283 Å, c = 13.141 Å, α = 91.11 °, β = 90.33 °, γ = 90.01 °
La ×2 at 0.0040 0.5096 0.1610
Sb ×2 at 0.4922 0.9802 0.6950
Sb ×1 at 0.5000 0.0000 0.0000
Au ×1 at 0.5000 0.0000 0.5000
Volume 186.5 Å³ per formula unit, formation energy -0.598 eV/atom

LaAuSb2
Space group P4/nmm (No. 129), 8 atoms in the conventional cell, origin choice 2
Cell: a = 4.411 Å, c = 10.407 Å
La ×2 at 0.2500 0.2500 0.2540
Sb ×2 at 0.2500 0.7500 0.5000
Sb ×2 at 0.2500 0.2500 0.8300
Au ×2 at 0.2500 0.7500 0.0000
Volume 101.2 Å³ per formula unit, formation energy -0.866 eV/atom
Same arrangement of atoms: HfCuSi2, ZrCuSi2, LaAgSb2, TbZnSn2

LaAu2Si2
Space group I4/mmm (No. 139), 10 atoms in the conventional cell
Cell: a = 4.328 Å, c = 10.180 Å
La ×2 at 0.5000 0.5000 0.5000
Si ×4 at 0.0000 0.0000 0.6158
Au ×4 at 0.5000 0.0000 0.7500
Volume 95.3 Å³ per formula unit, formation energy -0.643 eV/atom
Same arrangement of atoms: HoRu2Ge2, LuRu2Si2, SmPd2P2, ErNi2Ge2

LaAu2Sn
Space group Fm-3m (No. 225), 16 atoms in the conventional cell
Cell: a = 7.125 Å
La ×4 at 0.0000 0.0000 0.0000
Sn ×4 at 0.5000 0.5000 0.5000
Au ×8 at 0.7500 0.7500 0.2500
Volume 90.4 Å³ per formula unit, formation energy -0.675 eV/atom
Same arrangement of atoms: YbCeCu2, PmDyCu2, LiPmAu2

LaAuSn
Space group P6_3mc (No. 186), 6 atoms in the conventional cell
Cell: a = 4.717 Å, c = 7.852 Å
La ×2 at 0.0000 0.0000 0.1959
Sn ×2 at 0.6667 0.3333 0.9185
Au ×2 at 0.3333 0.6667 0.9925
Volume 75.7 Å³ per formula unit, formation energy -0.935 eV/atom
Same arrangement of atoms: GdZnIn, ErZnGa, CeAgSn, CeZnIn